QNi4O8 (R-3m), Q = Ca, Sr and Ba (computed, ±0.7 kcal/mol per atom)

- CaNi4O8: a 5.664 Å, c 16.624 Å, volume per formula unit 154.0 Å³, Q–O distance 2.35 Å, formation energy -401 kcal/mol
- SrNi4O8: a 5.667 Å, c 17.759 Å, volume per formula unit 164.6 Å³, Q–O distance 2.50 Å, formation energy -399 kcal/mol
- BaNi4O8: a 5.672 Å, c 18.927 Å, volume per formula unit 175.8 Å³, Q–O distance 2.67 Å, formation energy -396 kcal/mol

Solid-state reactions, energies at 0 K

NiO + ZnO → ZnNiO2   16 ± 6 kJ/mol
Nb2O5 + 5 Li2O → 2 Li5NbO5   -365 ± 40 kJ/mol
Rb2Se + Cr2Se3 → 2 RbCrSe2   -74 ± 20 kJ/mol
Na2O + 8 H2O → Na2H16O9   -200 ± 80 kJ/mol
TlF3 + AsF3 → TlAsF6   -161 ± 6 kJ/mol
4 Ag2S + TiS2 → Ag8TiS6   10 ± 30 kJ/mol